Relaxed crystal structure (computed, ±0.03 eV/atom)

Nd6InTiS12
Space group Pnnm (No. 58), 40 atoms in the conventional cell
Cell: a = 13.651 Å, b = 16.162 Å, c = 3.900 Å
Nd ×4 at 0.2620 0.6006 0.5000; neighbours 9 S at 2.84–3.64 Å
Nd ×4 at 0.8190 0.6497 0.5000; neighbours 7 S at 2.78–2.90 Å
Nd ×4 at 0.0502 0.7838 0.5000; neighbours 8 S at 2.86–2.94 Å
Ti ×2 at 0.5000 0.5000 0.5000; neighbours 6 S at 2.36–2.56 Å
In ×2 at 0.5000 0.0000 0.5000; neighbours 6 S at 2.60 Å
S ×4 at 0.6013 0.2544 0.5000; neighbours 5 Nd at 2.80–3.00 Å
S ×4 at 0.9161 0.9255 0.5000; neighbours 2 Ti at 2.56 Å, 3 Nd at 2.90–2.93 Å
S ×4 at 0.6888 0.0215 0.5000; neighbours 1 In at 2.60 Å, 4 Nd at 2.85–2.95 Å
S ×4 at 0.6877 0.7879 0.5000; neighbours 5 Nd at 2.84–2.94 Å
S ×4 at 0.0248 0.6050 0.5000; neighbours 2 In at 2.61 Å, 3 Nd at 2.90–3.24 Å
S ×4 at 0.6230 0.6027 0.5000; neighbours 1 Ti at 2.36 Å, 4 Nd at 2.78–3.64 Å
Volume 430.2 Å³ per formula unit, formation energy -2.117 eV/atom